## Crystal structures (calculated, ±0.03 eV per atom)

### LiFeAs2O7
Space group C2 (No. 5), 22 atoms in the conventional cell
Cell: a = 6.647 Å, b = 8.257 Å, c = 4.736 Å, β = 104.07 °
Li ×2 at 0.5000 0.8776 0.0000; neighbours 4 O at 2.03–2.08 Å
Fe ×2 at 0.5000 0.5001 0.0000; neighbours 6 O at 1.93–2.04 Å
As ×4 at 0.2831 0.1637 0.5919; neighbours 4 O at 1.65–1.73 Å
O ×4 at 0.2508 0.0197 0.8251; neighbours 1 As at 1.67 Å, 1 Li at 2.03 Å, 1 Fe at 2.04 Å
O ×4 at 0.8307 0.8443 0.7432; neighbours 1 As at 1.65 Å, 1 Fe at 1.93 Å
O ×4 at 0.6063 0.6834 0.2760; neighbours 1 As at 1.67 Å, 1 Fe at 2.01 Å, 1 Li at 2.08 Å
O ×2 at 0.5000 0.0847 0.5000; neighbours 2 As at 1.73 Å
Volume 126.1 Å³ per formula unit, formation energy -18.85 eV per formula unit

### MgFeAs2O7
Space group C2 (No. 5), 22 atoms in the conventional cell
Cell: a = 6.593 Å, b = 8.528 Å, c = 4.730 Å, β = 102.95 °
Mg ×2 at 0.5000 0.2718 0.0000; neighbours 6 O at 2.04–2.11 Å
Fe ×2 at 0.5000 0.6547 0.0000; neighbours 6 O at 2.08–2.35 Å
As ×4 at 0.7299 0.9532 0.4049; neighbours 4 O at 1.66–1.72 Å
O ×4 at 0.8972 0.9600 0.7265; neighbours 1 As at 1.67 Å, 1 Mg at 2.08 Å, 1 Fe at 2.12 Å
O ×4 at 0.7160 0.1182 0.2171; neighbours 1 As at 1.66 Å, 1 Mg at 2.04 Å, 1 Fe at 2.35 Å
O ×4 at 0.7475 0.7944 0.2041; neighbours 1 As at 1.67 Å, 1 Fe at 2.08 Å, 1 Mg at 2.11 Å
O ×2 at 0.5000 0.9099 0.5000; neighbours 2 As at 1.72 Å
Volume 129.6 Å³ per formula unit, formation energy -20.60 eV per formula unit

### MgFeAsO5
Space group P2_12_12_1 (No. 19), 32 atoms in the conventional cell
Cell: a = 6.015 Å, b = 8.084 Å, c = 8.310 Å
Mg ×4 at 0.6173 0.3402 0.6805; neighbours 4 O at 1.93–2.08 Å
Fe ×4 at 0.7575 0.2499 0.0083; neighbours 6 O at 1.85–2.12 Å
As ×4 at 0.9905 0.5822 0.8141; neighbours 4 O at 1.66–1.70 Å
O ×4 at 0.0120 0.3915 0.8974; neighbours 1 As at 1.70 Å, 2 Fe at 2.03–2.12 Å
O ×4 at 0.9455 0.7179 0.9597; neighbours 1 As at 1.66 Å, 1 Mg at 1.93 Å
O ×4 at 0.2280 0.6345 0.7204; neighbours 1 As at 1.68 Å, 1 Mg at 2.08 Å, 1 Fe at 2.12 Å
O ×4 at 0.7758 0.5652 0.6834; neighbours 1 As at 1.69 Å, 1 Mg at 2.05 Å, 1 Fe at 2.10 Å
O ×4 at 0.5024 0.3497 0.8989; neighbours 2 Fe at 1.85–1.96 Å, 1 Mg at 1.94 Å
Volume 101.0 Å³ per formula unit, formation energy -15.51 eV per formula unit

### Mg3Fe3As4O16
Space group P2_1/c (No. 14), 52 atoms in the conventional cell
Cell: a = 8.374 Å, b = 5.114 Å, c = 15.946 Å, β = 111.14 °
Mg ×4 at 0.6846 0.5550 0.2113; neighbours 5 O at 1.93–2.25 Å
Mg ×2 at 0.0000 0.5000 0.5000; neighbours 6 O at 1.99–2.19 Å
Fe ×4 at 0.7993 0.4821 0.6250; neighbours 5 O at 2.01–2.14 Å
Fe ×2 at 0.5000 0.0000 0.5000; neighbours 4 O at 2.01–2.03 Å
As ×4 at 0.9602 0.9894 0.3516; neighbours 4 O at 1.64–1.72 Å
As ×4 at 0.5833 0.4908 0.3951; neighbours 4 O at 1.64–1.74 Å
O ×4 at 0.1910 0.4106 0.2491; neighbours 1 As at 1.70 Å, 1 Fe at 2.05 Å, 1 Mg at 2.08 Å
O ×4 at 0.2481 0.9308 0.0118; neighbours 1 As at 1.67 Å, 1 Mg at 2.05 Å, 1 Fe at 2.09 Å
O ×4 at 0.6056 0.4083 0.3006; neighbours 1 As at 1.64 Å, 1 Mg at 1.93 Å
O ×4 at 0.8488 0.3963 0.1567; neighbours 1 As at 1.72 Å, 1 Fe at 2.01 Å, 1 Mg at 2.04 Å
O ×4 at 0.4903 0.7150 0.8931; neighbours 1 As at 1.69 Å, 1 Fe at 2.01 Å, 1 Mg at 2.25 Å
O ×4 at 0.9129 0.6808 0.9268; neighbours 1 As at 1.64 Å, 1 Mg at 1.99 Å
O ×4 at 0.4268 0.2832 0.4049; neighbours 1 As at 1.74 Å, 2 Fe at 2.03–2.14 Å, 1 Mg at 2.10 Å
O ×4 at 0.0138 0.6877 0.6259; neighbours 1 As at 1.69 Å, 1 Fe at 2.08 Å, 1 Mg at 2.19 Å
Volume 318.4 Å³ per formula unit, formation energy -50.15 eV per formula unit

### MgFe4As2O11
Space group P1 (No. 1), 18 atoms in the conventional cell
Cell: a = 5.440 Å, b = 6.426 Å, c = 6.572 Å, α = 109.64 °, β = 104.45 °, γ = 95.20 °
Mg ×1 at 0.3379 0.2002 0.1023; neighbours 6 O at 1.90–2.49 Å
Fe ×1 at 0.0714 0.7180 0.0175; neighbours 5 O at 1.85–2.19 Å
Fe ×1 at 0.8274 0.2070 0.9276; neighbours 5 O at 1.93–2.19 Å
Fe ×1 at 0.6670 0.6494 0.2472; neighbours 6 O at 1.97–2.15 Å
Fe ×1 at 0.3573 0.3830 0.7464; neighbours 6 O at 1.98–2.21 Å
As ×1 at 0.3110 0.8131 0.5979; neighbours 4 O at 1.67–1.72 Å
As ×1 at 0.7157 0.1878 0.4166; neighbours 4 O at 1.65–1.71 Å
O ×1 at 0.7561 0.5240 0.9553; neighbours 4 Fe at 1.89–2.18 Å
O ×1 at 0.3031 0.4927 0.0629; neighbours 1 Mg at 2.00 Å, 3 Fe at 2.01–2.07 Å
O ×1 at 0.0193 0.9965 0.0128; neighbours 2 Fe at 1.85–1.93 Å, 1 Mg at 1.90 Å
O ×1 at 0.9494 0.2118 0.6432; neighbours 1 As at 1.65 Å, 2 Fe at 2.14–2.21 Å
O ×1 at 0.0717 0.7946 0.3680; neighbours 1 As at 1.69 Å, 2 Fe at 2.15–2.19 Å
O ×1 at 0.4344 0.2606 0.4550; neighbours 1 As at 1.69 Å, 1 Fe at 1.98 Å, 1 Mg at 2.13 Å
O ×1 at 0.1981 0.6549 0.7258; neighbours 1 As at 1.68 Å, 2 Fe at 2.05–2.12 Å
O ×1 at 0.7597 0.3435 0.2584; neighbours 1 As at 1.71 Å, 2 Fe at 2.09–2.19 Å, 1 Mg at 2.23 Å
O ×1 at 0.4231 0.0794 0.8011; neighbours 1 As at 1.72 Å, 1 Mg at 2.06 Å, 2 Fe at 2.12–2.14 Å
O ×1 at 0.5949 0.9306 0.2086; neighbours 1 As at 1.69 Å, 1 Fe at 1.97 Å, 1 Mg at 2.49 Å
O ×1 at 0.5774 0.7406 0.5335; neighbours 1 As at 1.67 Å, 1 Fe at 1.97 Å
Volume 205.6 Å³ per formula unit, formation energy -30.21 eV per formula unit

### Sr4MgFe2V2As2O6
Space group I4mm (No. 107), 34 atoms in the conventional cell
Cell: a = 3.881 Å, c = 35.166 Å
Sr ×2 at 0.0000 0.0000 0.0424; neighbours 4 O at 2.52 Å, 1 As at 3.22 Å
Sr ×2 at 0.5000 0.5000 0.3197; neighbours 4 O at 2.54 Å, 4 As at 3.14 Å
Sr ×2 at 0.0000 0.0000 0.1435; neighbours 9 O at 2.41–2.75 Å
Sr ×2 at 0.5000 0.5000 0.2190; neighbours 9 O at 2.45–2.75 Å
Mg ×2 at 0.5000 0.5000 0.9705; neighbours 4 As at 2.83 Å, 4 Fe at 3.00 Å
V ×2 at 0.5000 0.5000 0.0942; neighbours 5 O at 1.94 Å
V ×2 at 0.0000 0.0000 0.2677; neighbours 5 O at 1.95 Å, 1 As at 3.35 Å
Fe ×4 at 0.5000 0.0000 0.4056; neighbours 4 As at 2.45–2.51 Å, 4 Fe at 2.74 Å, 2 Mg at 3.00 Å
As ×2 at 0.0000 0.0000 0.9508; neighbours 4 Fe at 2.51 Å, 4 Mg at 2.83 Å, 1 Sr at 3.22 Å
As ×2 at 0.0000 0.0000 0.3629; neighbours 4 Fe at 2.45 Å, 4 Sr at 3.14 Å, 1 V at 3.35 Å
O ×4 at 0.5000 0.0000 0.0882; neighbours 2 V at 1.95 Å, 4 Sr at 2.52–2.75 Å
O ×4 at 0.0000 0.5000 0.2729; neighbours 2 V at 1.95 Å, 4 Sr at 2.54–2.71 Å
O ×2 at 0.5000 0.5000 0.1493; neighbours 1 V at 1.94 Å, 5 Sr at 2.45–2.75 Å
O ×2 at 0.0000 0.0000 0.2122; neighbours 1 V at 1.95 Å, 5 Sr at 2.41–2.75 Å
Volume 264.9 Å³ per formula unit, formation energy -34.78 eV per formula unit

### Sr4MgFe2V2As2O6
Space group Pmm2 (No. 25), 17 atoms in the conventional cell
Cell: a = 3.829 Å, b = 3.935 Å, c = 18.907 Å
Sr ×1 at 0.0000 0.0000 0.7928; neighbours 4 O at 2.55–2.58 Å, 4 As at 3.12 Å
Sr ×1 at 0.5000 0.5000 0.1026; neighbours 4 As at 3.07 Å, 4 Fe at 3.45–3.50 Å, 4 Sr at 3.83–3.93 Å
Sr ×1 at 0.0000 0.0000 0.6078; neighbours 9 O at 2.59–2.77 Å
Sr ×1 at 0.5000 0.5000 0.4677; neighbours 9 O at 2.31–3.04 Å
Mg ×1 at 0.5000 0.5000 0.3007; neighbours 4 O at 2.14–2.17 Å
V ×1 at 0.5000 0.5000 0.6967; neighbours 5 O at 1.92–2.02 Å, 1 As at 3.30 Å
V ×1 at 0.0000 0.0000 0.3710; neighbours 5 O at 1.89–1.99 Å
Fe ×1 at 0.0000 0.5000 0.9509; neighbours 4 As at 2.44–2.47 Å, 4 Fe at 2.75 Å, 2 Sr at 3.45 Å
Fe ×1 at 0.5000 0.0000 0.9492; neighbours 4 As at 2.45 Å, 4 Fe at 2.75 Å, 2 Sr at 3.50 Å
As ×1 at 0.5000 0.5000 0.8712; neighbours 4 Fe at 2.44–2.46 Å, 4 Sr at 3.12 Å, 1 V at 3.30 Å
As ×1 at 0.0000 0.0000 0.0297; neighbours 4 Fe at 2.45–2.47 Å, 4 Sr at 3.07 Å
O ×1 at 0.0000 0.5000 0.7047; neighbours 2 V at 1.92 Å, 4 Sr at 2.58–2.69 Å
O ×1 at 0.5000 0.0000 0.7034; neighbours 2 V at 1.97 Å, 4 Sr at 2.55–2.63 Å
O ×1 at 0.5000 0.0000 0.3452; neighbours 2 V at 1.98 Å, 2 Mg at 2.14 Å, 2 Sr at 3.04 Å
O ×1 at 0.0000 0.5000 0.3551; neighbours 2 V at 1.99 Å, 2 Mg at 2.17 Å, 2 Sr at 2.86 Å
O ×1 at 0.5000 0.5000 0.5901; neighbours 1 V at 2.02 Å, 5 Sr at 2.31–2.77 Å
O ×1 at 0.0000 0.0000 0.4708; neighbours 1 V at 1.89 Å, 5 Sr at 2.59–2.75 Å
Volume 284.9 Å³ per formula unit, formation energy -34.26 eV per formula unit

### MgFe4As4S4
Space group P-1 (No. 2), 13 atoms in the conventional cell
Cell: a = 5.707 Å, b = 6.003 Å, c = 6.087 Å, α = 70.14 °, β = 88.82 °, γ = 88.79 °
Mg ×1 at 0.0000 0.5000 0.5000; neighbours 4 S at 2.31–2.56 Å, 2 As at 2.48 Å
Fe ×2 at 0.9964 0.7582 0.7330; neighbours 3 S at 2.21–2.41 Å, 3 As at 2.26–2.44 Å
Fe ×2 at 0.4964 0.7678 0.2299; neighbours 3 S at 2.25–2.46 Å, 3 As at 2.32–2.39 Å
As ×2 at 0.1579 0.3577 0.9022; neighbours 3 Fe at 2.26–2.44 Å, 1 Mg at 2.48 Å
As ×2 at 0.6451 0.1492 0.1562; neighbours 3 Fe at 2.30–2.39 Å, 1 S at 2.50 Å
S ×2 at 0.1447 0.8791 0.3361; neighbours 3 Fe at 2.21–2.41 Å, 1 Mg at 2.31 Å
S ×2 at 0.6207 0.6502 0.6355; neighbours 3 Fe at 2.40–2.46 Å, 1 As at 2.50 Å, 1 Mg at 2.56 Å
Volume 196.1 Å³ per formula unit, formation energy -4.14 eV per formula unit